# Numbers of Br neighbours of Au, 82 sites with Br alone (calculated)

| neighbours | share |
| --- | --- |
| 6 | 52% |
| 4 | 33% |
| 2 | 13% |
| other | 1% |


# Numbers of Cl neighbours of Au, 147 sites with Cl alone

| neighbours | share |
| --- | --- |
| 6 | 49% |
| 4 | 44% |
| 2 | 7% |


# Numbers of N neighbours of Au, 24 sites with N alone

{"neighbours": "2", "share": "75%"}
{"neighbours": "4", "share": "21%"}
{"neighbours": "6", "share": "4%"}


# Numbers of O neighbours of Au, 176 sites with O alone

neighbours,share
4,64%
2,27%
6,6%
other,2%


# Numbers of F neighbours of B, 108 sites with F alone

- 4: share 83%
- 3: share 15%
- other: share 2%


# Numbers of N neighbours of B, 146 sites with N alone

{"neighbours": "2", "share": "48%"}
{"neighbours": "3", "share": "40%"}
{"neighbours": "4", "share": "12%"}